# Crystal structures (calculated, from a machine-learned potential, ±0.03 eV per atom)

CoSn2V3P6O24
Space group P1 (No. 1), 36 atoms in the conventional cell
Cell: a = 8.163 Å, b = 8.215 Å, c = 8.967 Å, α = 63.02 °, β = 63.32 °, γ = 60.27 °
V ×1 at 0.6465 0.6481 0.0627; neighbours 6 O at 1.81–1.94 Å
V ×1 at 0.8561 0.8556 0.4417; neighbours 6 O at 1.78–1.97 Å
V ×1 at 0.3502 0.3485 0.9609; neighbours 6 O at 1.74–2.07 Å
Co ×1 at 0.1530 0.1566 0.5322; neighbours 6 O at 2.00–2.20 Å
Sn ×1 at 0.0274 0.0240 0.9316; neighbours 3 O at 2.18 Å
Sn ×1 at 0.4853 0.4828 0.5441; neighbours 3 O at 2.24–2.26 Å
P ×1 at 0.2546 0.9573 0.2518; neighbours 4 O at 1.50–1.58 Å
P ×1 at 0.9592 0.5357 0.2526; neighbours 4 O at 1.50–1.56 Å
P ×1 at 0.5395 0.2485 0.2585; neighbours 4 O at 1.49–1.62 Å
P ×1 at 0.4733 0.7442 0.7509; neighbours 4 O at 1.52–1.55 Å
P ×1 at 0.0358 0.4712 0.7517; neighbours 4 O at 1.50–1.56 Å
P ×1 at 0.7420 0.0364 0.7517; neighbours 4 O at 1.51–1.56 Å
O ×1 at 0.1285 0.5140 0.0807; neighbours 1 P at 1.55 Å, 1 V at 1.85 Å
O ×1 at 0.5028 0.2794 0.0828; neighbours 1 P at 1.62 Å, 1 V at 1.74 Å
O ×1 at 0.2639 0.1323 0.0859; neighbours 1 P at 1.53 Å, 1 V at 1.91 Å
O ×1 at 0.0395 0.9609 0.3099; neighbours 1 P at 1.58 Å, 1 V at 1.78 Å
O ×1 at 0.2912 0.9611 0.3993; neighbours 1 P at 1.50 Å, 1 Co at 2.00 Å
O ×1 at 0.3899 0.7634 0.2098; neighbours 1 P at 1.52 Å, 1 V at 1.93 Å
O ×1 at 0.9652 0.6859 0.3014; neighbours 1 P at 1.51 Å, 1 V at 1.92 Å
O ×1 at 0.7655 0.6291 0.2009; neighbours 1 P at 1.56 Å, 1 V at 1.81 Å
O ×1 at 0.6554 0.7400 0.5942; neighbours 1 P at 1.52 Å, 1 V at 1.95 Å
O ×1 at 0.6374 0.3893 0.2050; neighbours 1 P at 1.51 Å, 1 V at 1.94 Å
O ×1 at 0.3083 0.9484 0.7316; neighbours 1 P at 1.54 Å, 1 Sn at 2.18 Å, 1 Co at 2.20 Å
O ×1 at 0.0256 0.6485 0.5910; neighbours 1 P at 1.51 Å, 1 V at 1.97 Å
O ×1 at 0.9573 0.3476 0.3962; neighbours 1 P at 1.50 Å, 1 Co at 2.01 Å
O ×1 at 0.6843 0.0377 0.2969; neighbours 1 P at 1.52 Å, 1 V at 1.92 Å
O ×1 at 0.3975 0.5954 0.7676; neighbours 1 P at 1.55 Å, 1 V at 2.06 Å, 1 Sn at 2.26 Å
O ×1 at 0.3473 0.2911 0.3977; neighbours 1 P at 1.49 Å, 1 Co at 2.00 Å
O ×1 at 0.2447 0.3932 0.7720; neighbours 1 P at 1.56 Å, 1 V at 2.04 Å, 1 Sn at 2.24 Å
O ×1 at 0.0183 0.3042 0.7307; neighbours 1 P at 1.55 Å, 1 Co at 2.17 Å, 1 Sn at 2.18 Å
O ×1 at 0.5975 0.2453 0.7678; neighbours 1 P at 1.56 Å, 1 V at 2.07 Å, 1 Sn at 2.24 Å
O ×1 at 0.7336 0.0258 0.5905; neighbours 1 P at 1.52 Å, 1 V at 1.96 Å
O ×1 at 0.9491 0.0140 0.7335; neighbours 1 P at 1.55 Å, 1 Co at 2.17 Å, 1 Sn at 2.19 Å
O ×1 at 0.6689 0.8968 0.9214; neighbours 1 P at 1.51 Å, 1 V at 1.90 Å
O ×1 at 0.5155 0.6750 0.9230; neighbours 1 P at 1.52 Å, 1 V at 1.86 Å
O ×1 at 0.8900 0.5129 0.9199; neighbours 1 P at 1.50 Å, 1 V at 1.91 Å
Volume 445.4 Å³ per formula unit, formation energy -83.76 eV per formula unit

---

Na10Al4Si7Ge4S5O48
Space group P1 (No. 1), 234 atoms in the conventional cell
Cell: a = 8.596 Å, b = 14.652 Å, c = 21.367 Å, α = 87.23 °, β = 89.09 °, γ = 89.77 °
Na: neighbours 6 to 9 O at 2.18–3.03 Å
Al: neighbours 5 to 6 O at 1.74–2.13 Å
Si: neighbours 4 O at 1.57–1.69 Å
Ge: neighbours 5 to 6 O at 1.72–2.21 Å
S: neighbours 4 O at 1.42–1.50 Å
O: neighbours 0 to 1 S at 1.42–1.50 Å, 0 to 1 Al at 1.74–2.13 Å, 0 to 3 Na at 2.18–3.03 Å, 0 to 1 Si at 1.57–1.69 Å, 0 to 1 Ge at 1.72–2.21 Å
Volume 895.8 Å³ per formula unit, formation energy -187.43 eV per formula unit

---

LiWCl6
Space group R3 (No. 146), 96 atoms in the conventional cell
Cell: a = 12.225 Å, c = 17.013 Å
Li ×3 at 0.0000 0.0000 0.6679; neighbours 6 Cl at 2.49 Å
Li ×9 at 0.1663 0.3322 0.6657; neighbours 6 Cl at 2.48–2.52 Å
W ×9 at 0.1582 0.3172 0.3334; neighbours 6 Cl at 2.24–2.43 Å
W ×3 at 0.3333 0.6667 0.6666; neighbours 6 Cl at 2.33 Å
Cl ×9 at 0.6688 0.6781 0.4123; neighbours 1 W at 2.34 Å, 1 Li at 2.52 Å
Cl ×9 at 0.1652 0.1779 0.4162; neighbours 1 W at 2.24 Å
Cl ×9 at 0.3314 0.8208 0.5873; neighbours 1 W at 2.33 Å, 1 Li at 2.49 Å
Cl ×9 at 0.9869 0.6608 0.5885; neighbours 1 W at 2.34 Å, 1 Li at 2.52 Å
Cl ×9 at 0.1799 0.1680 0.7442; neighbours 1 W at 2.42 Å, 2 Li at 2.48 Å
Cl ×9 at 0.1779 0.0127 0.5893; neighbours 1 W at 2.43 Å, 2 Li at 2.49 Å
Cl ×9 at 0.6611 0.1757 0.4133; neighbours 1 W at 2.33 Å, 1 Li at 2.49 Å
Cl ×9 at 0.0110 0.1807 0.2505; neighbours 1 W at 2.24 Å
Volume 183.5 Å³ per formula unit, formation energy -9.81 eV per formula unit